## Crystal structures (calculated, from a machine-learned potential, ±0.03 eV per atom)

LiFeVO4
Space group P4_3 (No. 78), 28 atoms in the conventional cell
Cell: a = 5.813 Å, c = 8.244 Å
Li ×4 at 0.4908 0.7394 0.0117
V ×4 at 0.7285 0.0150 0.2520
Fe ×4 at 0.7599 0.7524 0.6203
O ×4 at 0.5186 0.7686 0.2554
O ×4 at 0.5201 0.2345 0.2395
O ×4 at 0.7625 0.9887 0.0138
O ×4 at 0.7707 0.0131 0.4823
Volume 69.6 Å³ per formula unit, formation energy -15.36 eV per formula unit

Li4Fe5V3O16
Space group P1 (No. 1), 28 atoms in the conventional cell
Cell: a = 5.819 Å, b = 5.829 Å, c = 9.555 Å, α = 90.71 °, β = 90.82 °, γ = 119.92 °
Li ×1 at 0.3659 0.7007 0.9023
Li ×1 at 0.9634 0.9665 0.9908
Li ×1 at 0.9814 0.9996 0.4941
Li ×1 at 0.6989 0.3437 0.4013
V ×1 at 0.6432 0.8118 0.2368
V ×1 at 0.7938 0.6695 0.7122
V ×1 at 0.8629 0.2225 0.7268
Fe ×1 at 0.1508 0.8102 0.2041
Fe ×1 at 0.3051 0.6534 0.5031
Fe ×1 at 0.1509 0.3233 0.2024
Fe ×1 at 0.3365 0.1492 0.7060
Fe ×1 at 0.6406 0.3053 0.0072
O ×1 at 0.1394 0.8242 0.5967
O ×1 at 0.0593 0.5225 0.3393
O ×1 at 0.3588 0.6697 0.1055
O ×1 at 0.9881 0.9877 0.3076
O ×1 at 0.9995 0.0122 0.8058
O ×1 at 0.1590 0.3243 0.5984
O ×1 at 0.5150 0.9711 0.3350
O ×1 at 0.5168 0.5299 0.3334
O ×1 at 0.3103 0.1447 0.0967
O ×1 at 0.6597 0.8391 0.6005
O ×1 at 0.5492 0.5156 0.8344
O ×1 at 0.5370 0.0592 0.8392
O ×1 at 0.6734 0.3420 0.6032
O ×1 at 0.8222 0.6528 0.0980
O ×1 at 0.9967 0.5026 0.8288
O ×1 at 0.8221 0.1469 0.0981
Volume 280.8 Å³ per formula unit, formation energy -58.43 eV per formula unit

Li5Fe2V5O12
Space group C2 (No. 5), 48 atoms in the conventional cell
Cell: a = 5.075 Å, b = 8.694 Å, c = 9.677 Å, β = 99.96 °
Li ×4 at 0.7447 0.5849 0.7585
Li ×4 at 0.7405 0.4185 0.2394
Li ×2 at 0.0000 0.0802 0.0000
V ×4 at 0.2469 0.2477 0.2431
V ×2 at 0.0000 0.5736 0.5000
V ×2 at 0.0000 0.4243 0.0000
V ×2 at 0.0000 0.9214 0.5000
Fe ×2 at 0.0000 0.7484 0.0000
Fe ×2 at 0.0000 0.2498 0.5000
O ×4 at 0.3632 0.4117 0.1248
O ×4 at 0.8892 0.7477 0.6197
O ×4 at 0.8746 0.5858 0.1251
O ×4 at 0.8631 0.4153 0.6256
O ×4 at 0.8820 0.2587 0.1217
O ×4 at 0.3661 0.5810 0.6258
Volume 210.3 Å³ per formula unit, formation energy -55.24 eV per formula unit

Li4Fe5V2O12
Space group P2_1 (No. 4), 46 atoms in the conventional cell
Cell: a = 4.985 Å, b = 8.862 Å, c = 9.710 Å, β = 101.27 °
Li ×2 at 0.9917 0.0836 0.7430
Li ×2 at 0.5075 0.0775 0.2587
Li ×2 at 0.2414 0.4183 0.5026
Li ×2 at 0.5004 0.4187 0.2562
V ×2 at 0.7499 0.2525 0.5066
V ×2 at 0.2482 0.2566 0.9959
Fe ×2 at 0.7532 0.0747 0.0055
Fe ×2 at 0.2471 0.0691 0.4962
Fe ×2 at 0.0045 0.2506 0.2599
Fe ×2 at 0.4850 0.2558 0.7401
Fe ×2 at 0.7682 0.4229 0.9962
O ×2 at 0.8747 0.1005 0.3826
O ×2 at 0.1334 0.1007 0.1195
O ×2 at 0.1241 0.2362 0.6179
O ×2 at 0.3729 0.0911 0.8809
O ×2 at 0.6127 0.0924 0.6258
O ×2 at 0.8669 0.2453 0.8844
O ×2 at 0.8737 0.4100 0.3789
O ×2 at 0.3766 0.2401 0.3796
O ×2 at 0.6320 0.2528 0.1198
O ×2 at 0.1330 0.4123 0.1268
O ×2 at 0.3846 0.4116 0.8787
O ×2 at 0.6147 0.4081 0.6174
Volume 210.4 Å³ per formula unit, formation energy -46.59 eV per formula unit

Li2Fe2VO6
Space group C2/m (No. 12), 66 atoms in the conventional cell
Cell: a = 12.684 Å, b = 8.847 Å, c = 5.925 Å, β = 104.06 °
Li ×8 at 0.8359 0.3322 0.6743
Li ×4 at 0.0000 0.8267 0.0000
V ×4 at 0.0000 0.8374 0.5000
V ×2 at 0.0000 0.5000 0.5000
Fe ×8 at 0.8343 0.3361 0.1604
Fe ×4 at 0.3361 0.5000 0.1512
O ×4 at 0.4947 0.5000 0.2685
O ×8 at 0.8307 0.1734 0.9341
O ×8 at 0.8479 0.1718 0.4051
O ×4 at 0.1776 0.5000 0.0735
O ×4 at 0.1499 0.5000 0.5881
O ×8 at 0.9991 0.6704 0.2784
Volume 107.5 Å³ per formula unit, formation energy -22.54 eV per formula unit

Li3Fe3VO8
Space group P-1 (No. 2), 15 atoms in the conventional cell
Cell: a = 5.818 Å, b = 5.859 Å, c = 5.862 Å, α = 60.18 °, β = 89.97 °, γ = 60.52 °
Li ×1 at 0.0000 0.5000 0.5000
Li ×1 at 0.5000 0.5000 0.5000
Li ×1 at 0.5000 0.0000 0.5000
V ×1 at 0.0000 0.0000 0.0000
Fe ×1 at 0.5000 0.0000 0.0000
Fe ×1 at 0.5000 0.5000 0.0000
Fe ×1 at 0.0000 0.5000 0.0000
O ×2 at 0.7609 0.4799 0.7690
O ×2 at 0.2634 0.4693 0.7844
O ×2 at 0.2580 0.9839 0.7779
O ×2 at 0.7727 0.9906 0.7829
Volume 142.8 Å³ per formula unit, formation energy -30.10 eV per formula unit

Li2FeV3O8
Space group Cm (No. 8), 28 atoms in the conventional cell
Cell: a = 10.033 Å, b = 5.830 Å, c = 5.855 Å, β = 125.53 °
Li ×2 at 0.6251 0.5000 0.3696
Li ×2 at 0.0013 0.5000 0.5065
V ×4 at 0.2637 0.7597 0.0152
V ×2 at 0.9943 0.5000 0.9864
Fe ×2 at 0.8780 0.0000 0.6369
O ×2 at 0.7499 0.5000 0.7728
O ×2 at 0.2471 0.0000 0.2139
O ×4 at 0.4784 0.7625 0.2174
O ×4 at 0.0130 0.2624 0.7737
O ×2 at 0.2469 0.5000 0.7694
O ×2 at 0.7473 0.0000 0.2318
Volume 139.3 Å³ per formula unit, formation energy -33.05 eV per formula unit

Li3Fe2V3O12
Space group P2_1/c (No. 14), 80 atoms in the conventional cell
Cell: a = 8.715 Å, b = 9.040 Å, c = 14.848 Å, β = 124.86 °
Li ×4 at 0.8825 0.9061 0.3070
Li ×4 at 0.2166 0.4800 0.6504
Li ×4 at 0.5003 0.2226 0.8184
V ×4 at 0.0500 0.7524 0.5121
V ×4 at 0.7637 0.6200 0.1500
V ×4 at 0.4688 0.8879 0.8569
Fe ×4 at 0.8578 0.9803 0.1090
Fe ×4 at 0.3757 0.0321 0.6179
O ×4 at 0.1209 0.1187 0.5524
O ×4 at 0.6575 0.1125 0.0905
O ×4 at 0.9519 0.3517 0.3923
O ×4 at 0.3779 0.4225 0.8043
O ×4 at 0.0051 0.6433 0.4041
O ×4 at 0.7881 0.8095 0.1622
O ×4 at 0.6515 0.5767 0.0176
O ×4 at 0.3721 0.0179 0.7526
O ×4 at 0.4845 0.7184 0.8100
O ×4 at 0.2674 0.8296 0.5734
O ×4 at 0.9722 0.5271 0.2255
O ×4 at 0.6955 0.9504 0.9477
Volume 239.9 Å³ per formula unit, formation energy -44.67 eV per formula unit